# Crystal structures (computed, from a machine-learned potential, ±0.05 eV per atom)

Sr2Cu2YTiO7
Space group Ima2 (No. 46), 52 atoms in the conventional cell
Cell: a = 22.822 Å, b = 5.583 Å, c = 5.475 Å
Sr ×8 at 0.6407 0.0199 0.0050; neighbours 8 O at 2.52–3.20 Å
Y ×4 at 0.0000 0.0000 0.0083; neighbours 8 O at 2.39–2.50 Å
Ti ×4 at 0.7500 0.5706 0.9738; neighbours 4 O at 1.76–1.91 Å
Cu ×8 at 0.5633 0.9976 0.5090; neighbours 4 O at 1.95–1.97 Å
O ×4 at 0.7500 0.8723 0.1305; neighbours 2 Ti at 1.89–1.91 Å, 2 Sr at 2.71 Å
O ×8 at 0.5620 0.2447 0.2547; neighbours 2 Cu at 1.96 Å, 2 Y at 2.39–2.44 Å, 2 Sr at 2.58–2.61 Å
O ×8 at 0.5664 0.7546 0.7634; neighbours 2 Cu at 1.95 Å, 2 Y at 2.44–2.50 Å, 2 Sr at 2.61–2.69 Å
O ×8 at 0.6840 0.4318 0.0583; neighbours 1 Ti at 1.76 Å, 3 Sr at 2.52–3.20 Å
Volume 174.4 Å³ per formula unit, formation energy -34.42 eV per formula unit

CsAlCl4
Space group Pnma (No. 62), 24 atoms in the conventional cell
Cell: a = 11.533 Å, b = 6.967 Å, c = 9.256 Å
Cs ×4 at 0.1804 0.2500 0.6644; neighbours 12 Cl at 3.51–4.29 Å
Al ×4 at 0.0707 0.2500 0.1950; neighbours 4 Cl at 2.13 Å
Cl ×4 at 0.2132 0.2500 0.0483; neighbours 1 Al at 2.13 Å, 3 Cs at 3.57–3.85 Å
Cl ×4 at 0.9071 0.2500 0.0888; neighbours 1 Al at 2.13 Å, 3 Cs at 3.51–4.29 Å
Cl ×8 at 0.0850 0.0030 0.3311; neighbours 1 Al at 2.14 Å, 3 Cs at 3.53–3.70 Å
Volume 185.9 Å³ per formula unit, formation energy -12.85 eV per formula unit

Co2As
Space group P-62m (No. 189), 36 atoms in the conventional cell
Cell: a = 11.869 Å, c = 3.560 Å
Co ×3 at 0.3109 0.0000 0.5000; neighbours 5 As at 2.28–2.51 Å, 10 Co at 2.81–3.24 Å
Co ×3 at 0.7971 0.0000 0.5000; neighbours 5 As at 2.41–2.60 Å, 10 Co at 2.68–3.24 Å
Co ×6 at 0.1703 0.5419 0.0000; neighbours 5 As at 2.38–2.55 Å, 9 Co at 2.69–3.04 Å
Co ×3 at 0.1281 0.0000 0.0000; neighbours 4 As at 2.23–2.34 Å, 8 Co at 2.63–2.81 Å
Co ×3 at 0.6283 0.0000 0.0000; neighbours 4 As at 2.32 Å, 8 Co at 2.53–2.69 Å
Co ×6 at 0.1755 0.7183 0.5000; neighbours 4 As at 2.24–2.36 Å, 8 Co at 2.53–2.90 Å
As ×1 at 0.0000 0.0000 0.5000; neighbours 9 Co at 2.34–2.41 Å
As ×3 at 0.5026 0.0000 0.5000; neighbours 9 Co at 2.28–2.55 Å
As ×6 at 0.3358 0.1595 0.0000; neighbours 9 Co at 2.23–2.60 Å
As ×2 at 0.3333 0.6667 0.5000; neighbours 9 Co at 2.24–2.50 Å
Volume 36.2 Å³ per formula unit, formation energy -0.59 eV per formula unit

MnH10SO9
Space group P-1 (No. 2), 42 atoms in the conventional cell
Cell: a = 6.118 Å, b = 6.263 Å, c = 10.620 Å, α = 75.45 °, β = 81.65 °, γ = 70.18 °
Mn ×1 at 0.0000 0.0000 0.0000; neighbours 6 O at 2.15–2.20 Å
Mn ×1 at 0.0000 0.5000 0.5000; neighbours 6 O at 2.13–2.21 Å
H ×2 at 0.7279 0.8920 0.8550; neighbours 1 O at 0.97 Å
H ×2 at 0.7708 0.7023 0.9859; neighbours 1 O at 0.98 Å
H ×2 at 0.6374 0.3608 0.8705; neighbours 1 O at 0.98 Å
H ×2 at 0.8737 0.3546 0.7918; neighbours 1 O at 0.97 Å
H ×2 at 0.6228 0.3372 0.6312; neighbours 1 O at 0.97 Å
H ×2 at 0.5461 0.6113 0.6122; neighbours 1 O at 0.98 Å
H ×2 at 0.8206 0.8777 0.6235; neighbours 1 O at 0.97 Å
H ×2 at 0.0918 0.8286 0.6044; neighbours 1 O at 0.98 Å
H ×2 at 0.2803 0.6211 0.8606; neighbours 1 O at 0.97 Å
H ×2 at 0.2581 0.4338 0.7963; neighbours 1 O at 0.97 Å
S ×2 at 0.3438 0.0330 0.7120; neighbours 4 O at 1.46–1.48 Å
O ×2 at 0.2829 0.9268 0.8475; neighbours 1 S at 1.48 Å, 1 Mn at 2.20 Å
O ×2 at 0.1735 0.2687 0.6760; neighbours 1 S at 1.48 Å, 1 Mn at 2.21 Å
O ×2 at 0.3406 0.8876 0.6241; neighbours 1 S at 1.46 Å
O ×2 at 0.5778 0.0563 0.7050; neighbours 1 S at 1.48 Å
O ×2 at 0.8368 0.8105 0.9226; neighbours 2 H at 0.97 Å, 1 Mn at 2.15 Å
O ×2 at 0.8042 0.3224 0.8793; neighbours 2 H at 0.97 Å, 1 Mn at 2.16 Å
O ×2 at 0.6757 0.4729 0.6015; neighbours 2 H at 0.97 Å, 1 Mn at 2.15 Å
O ×2 at 0.9664 0.7702 0.5964; neighbours 2 H at 0.97 Å, 1 Mn at 2.13 Å
O ×2 at 0.3325 0.4548 0.8648; neighbours 2 H at 0.97 Å
Volume 184.9 Å³ per formula unit, formation energy -28.27 eV per formula unit

WTe2
Space group P-3m1 (No. 164), 12 atoms in the conventional cell
Cell: a = 3.510 Å, c = 37.644 Å
Te ×2 at 0.3333 0.6667 0.9549; neighbours 3 W at 2.72 Å
Te ×2 at 0.3333 0.6667 0.3273; neighbours 3 W at 2.71 Å
Te ×2 at 0.6667 0.3333 0.7687; neighbours 3 W at 2.72 Å
Te ×2 at 0.6667 0.3333 0.1412; neighbours 3 W at 2.72 Å
W ×2 at 0.3333 0.6667 0.7207; neighbours 6 Te at 2.71 Å, 6 W at 3.51 Å
W ×2 at 0.3333 0.6667 0.0932; neighbours 6 Te at 2.72 Å, 6 W at 3.51 Å
Volume 100.4 Å³ per formula unit, formation energy -0.34 eV per formula unit
Same arrangement of atoms: MoTe2

Sr2CoCu2YO7
Space group Ima2 (No. 46), 52 atoms in the conventional cell
Cell: a = 22.695 Å, b = 5.434 Å, c = 5.372 Å
Sr ×8 at 0.6508 0.4901 0.0140; neighbours 9 O at 2.41–3.01 Å
Y ×4 at 0.5000 0.0000 0.5159; neighbours 8 O at 2.35–2.42 Å
Co ×4 at 0.7500 0.9366 0.9751; neighbours 4 O at 1.82–1.93 Å
Cu ×8 at 0.5724 0.5001 0.5163; neighbours 5 O at 1.92–2.33 Å
O ×4 at 0.7500 0.6121 0.1187; neighbours 2 Co at 1.93 Å, 2 Sr at 2.41 Å
O ×8 at 0.5618 0.2528 0.2637; neighbours 2 Cu at 1.92 Å, 2 Y at 2.35–2.39 Å, 2 Sr at 2.75–2.76 Å
O ×8 at 0.5647 0.7480 0.7684; neighbours 2 Cu at 1.92 Å, 2 Y at 2.40–2.42 Å, 2 Sr at 2.74–2.78 Å
O ×8 at 0.6747 0.0347 0.0316; neighbours 1 Co at 1.82 Å, 1 Cu at 2.33 Å, 4 Sr at 2.54–3.01 Å
Volume 165.6 Å³ per formula unit, formation energy -29.19 eV per formula unit

BaV2SeO8
Space group Pnma (No. 62), 48 atoms in the conventional cell
Cell: a = 13.787 Å, b = 5.376 Å, c = 8.922 Å
Ba ×4 at 0.0760 0.2500 0.8130; neighbours 12 O at 2.70–3.27 Å
V ×4 at 0.2833 0.2500 0.5711; neighbours 6 O at 1.59–2.26 Å
V ×4 at 0.3442 0.2500 0.9811; neighbours 4 O at 1.63–1.79 Å
Se ×4 at 0.0990 0.2500 0.2253; neighbours 3 O at 1.65–1.74 Å
O ×4 at 0.2996 0.2500 0.3946; neighbours 1 V at 1.59 Å, 2 Ba at 3.27 Å
O ×8 at 0.1899 0.4868 0.5925; neighbours 2 V at 1.79–1.82 Å, 1 Ba at 2.82 Å
O ×8 at 0.3898 0.5046 0.6002; neighbours 1 Se at 1.74 Å, 1 V at 2.02 Å, 2 Ba at 2.92–3.01 Å
O ×4 at 0.2775 0.2500 0.8246; neighbours 2 V at 1.67–2.26 Å, 1 Ba at 2.78 Å
O ×4 at 0.4574 0.2500 0.9282; neighbours 1 V at 1.63 Å, 1 Ba at 2.70 Å
O ×4 at 0.4797 0.2500 0.2611; neighbours 1 Se at 1.65 Å, 2 Ba at 2.83 Å
Volume 165.3 Å³ per formula unit, formation energy -27.41 eV per formula unit

SmTaO4
Space group Cmc2_1 (No. 36), 24 atoms in the conventional cell
Cell: a = 3.879 Å, b = 14.669 Å, c = 5.486 Å
Sm ×4 at 0.5000 0.6789 0.1346; neighbours 9 O at 2.29–2.96 Å
Ta ×4 at 0.5000 0.9147 0.1887; neighbours 6 O at 1.89–2.08 Å
O ×4 at 0.5000 0.5921 0.7357; neighbours 2 Ta at 1.96 Å, 1 Sm at 2.53 Å
O ×4 at 0.5000 0.7983 0.4025; neighbours 1 Ta at 2.07 Å, 3 Sm at 2.29–2.34 Å
O ×4 at 0.5000 0.8359 0.9142; neighbours 1 Ta at 1.90 Å, 3 Sm at 2.48–2.60 Å
O ×4 at 0.5000 0.9689 0.5394; neighbours 2 Ta at 1.89–2.08 Å, 2 Sm at 2.96 Å
Volume 78.0 Å³ per formula unit, formation energy -20.86 eV per formula unit

* * *

# Sr2Cu2YJO7, J = Mn, Fe, Co and Ni, space group Ima2 (No. 46) (±0.03 eV/atom)

- Sr2Cu2YMnO7: a 23.033 Å, b 5.378 Å, c 5.376 Å, J–O distance 1.85 Å, energy of formation -2.382 eV/atom
- Sr2Cu2YFeO7: a 22.797 Å, b 5.446 Å, c 5.371 Å, J–O distance 1.85 Å, energy of formation -2.347 eV/atom
- Sr2Cu2YCoO7: a 22.695 Å, b 5.434 Å, c 5.372 Å, J–O distance 1.82 Å, energy of formation -2.245 eV/atom
- Sr2Cu2YNiO7: a 22.683 Å, b 5.437 Å, c 5.362 Å, J–O distance 1.84 Å, energy of formation -2.170 eV/atom

* * *

# Polymorphs of Sr3Y2N4 (±7 meV/atom)

A) Pnna, 193.7 Å³ per formula unit, relative energy 86 meV/atom; a = 6.317 Å, b = 12.325 Å, c = 9.953 Å
   Sr (0.659, 0.673, 0.397): 4 N at 2.45–2.95 Å
   Sr (0.750, 0.000, 0.432): 4 N at 2.62–2.97 Å
   Y (0.750, 0.000, 0.788): 4 N at 2.27–2.30 Å
   Y (0.706, 0.750, 0.750): 4 N at 2.21–2.35 Å
   N (0.940, 0.879, 0.660): 2 Y at 2.30–2.35 Å, 4 Sr at 2.62–2.97 Å
   N (0.536, 0.870, 0.875): 2 Y at 2.21–2.27 Å, 2 Sr at 2.45 Å
B) C2/c, 186.5 Å³ per formula unit, relative energy 0 meV/atom; a = 11.102 Å, b = 10.522 Å, c = 6.394 Å, β = 92.6 °
   Sr (0.611, 0.312, 0.074): 4 N at 2.50–2.78 Å
   Sr (0.500, 0.092, 0.750): 6 N at 2.73–3.06 Å
   Y (0.266, 0.893, 0.592): 4 N at 2.27 Å
   N (0.607, 0.265, 0.501): 2 Y at 2.27 Å, 3 Sr at 2.50–2.78 Å
   N (0.312, 0.919, 0.940): 2 Y at 2.27 Å, 4 Sr at 2.58–3.06 Å

* * *

# Polymorphs of Sr2MgCu3YO7 (±2 kcal/mol)

a) Cm, 175.7 Å³ per formula unit, relative energy 0.5 kcal/mol; a = 27.516 Å, b = 3.907 Å, c = 3.269 Å, β = 91.3 °
   Sr: 7 to 8 O at 2.54–2.90 Å
   Y: 8 O at 2.20–2.99 Å
   Mg: 6 O at 1.99–2.47 Å
   Cu: 3 to 5 O at 1.86–2.27 Å
   O: 0 to 2 Cu at 1.86–2.27 Å, 0 to 4 Y at 2.20–2.99 Å, 0 to 2 Mg at 1.99–2.47 Å, 0 to 4 Sr at 2.54–2.90 Å
b) Pmm2, 190.6 Å³ per formula unit, relative energy 20.8 kcal/mol; a = 3.395 Å, b = 3.905 Å, c = 14.377 Å
   Sr: 6 to 8 O at 2.51–2.73 Å
   Y: 6 O at 2.10–2.37 Å
   Mg: 4 O at 2.11 Å
   Cu: 3 to 5 O at 1.87–2.12 Å
   O: 0 to 2 Cu at 1.87–2.12 Å, 0 to 2 Y at 2.10–2.37 Å, 0 to 2 Mg at 2.11 Å, 0 to 4 Sr at 2.51–2.73 Å
c) Cm, 192.2 Å³ per formula unit, relative energy 0.0 kcal/mol; a = 27.554 Å, b = 3.769 Å, c = 3.707 Å, β = 92.8 °
   Sr: 6 to 8 O at 2.43–2.96 Å
   Y: 7 O at 2.22–2.54 Å
   Mg: 4 O at 1.98–2.05 Å
   Cu: 2 to 5 O at 1.80–2.39 Å
   O: 1 to 2 Cu at 1.80–2.39 Å, 0 to 2 Y at 2.22–2.54 Å, 0 to 4 Sr at 2.43–2.96 Å, 0 to 2 Mg at 1.98–2.05 Å

* * *

# Polymorphs of SrMg14YO16 (±7 meV/atom)

a) P4/mmm, 333.4 Å³ per formula unit, relative energy 0 meV/atom
   Sr: 6 O at 2.21–2.35 Å
   Y: 6 O at 2.21 Å
   Mg: 6 O at 1.99–2.28 Å
   O: 4 to 6 Mg at 1.99–2.28 Å, 0 to 2 Y at 2.21 Å, 0 to 2 Sr at 2.21–2.35 Å

b) Pmmm, 336.3 Å³ per formula unit, relative energy 10 meV/atom
   Sr: 6 O at 2.20–2.37 Å
   Y: 6 O at 2.12–2.26 Å
   Mg: 6 O at 1.97–2.29 Å
   O: 4 to 6 Mg at 1.97–2.29 Å, 0 to 2 Y at 2.12–2.26 Å, 0 to 2 Sr at 2.20–2.37 Å

* * *

# Polymorphs of SrMg14Y (±10 kJ/mol)

1) P4/mmm, 395.2 Å³ per formula unit, energy above the lowest 0.0 kJ/mol; a = 6.971 Å, c = 8.132 Å
   Sr (0.500, 0.500, 0.000): 14 Mg at 3.35–4.07 Å
   Y (0.000, 0.000, 0.000): 14 Mg at 3.24–4.07 Å
   Mg (0.000, 0.000, 0.500): 12 Mg at 3.04–3.49 Å, 2 Y at 4.07 Å
   Mg (0.500, 0.500, 0.500): 12 Mg at 3.15–3.49 Å, 2 Sr at 4.07 Å
   Mg (0.500, 0.000, 0.000): 8 Mg at 3.30 Å, 2 Sr at 3.49 Å, 2 Y at 3.49 Å
   Mg (0.500, 0.000, 0.500): 12 Mg at 3.10–3.49 Å
   Mg (0.243, 0.757, 0.269): 8 Mg at 3.04–3.38 Å, 1 Y at 3.24 Å, 1 Sr at 3.35 Å

2) P-6m2, 402.3 Å³ per formula unit, energy above the lowest 54.1 kJ/mol; a = 6.682 Å, c = 10.405 Å
   Sr (0.667, 0.333, 0.500): 12 Mg at 3.33 Å
   Y (0.667, 0.333, 0.000): 12 Mg at 3.22–3.34 Å
   Mg (0.672, 0.836, 0.000): 10 Mg at 3.15–3.39 Å, 2 Y at 3.34 Å
   Mg (0.680, 0.840, 0.500): 10 Mg at 3.21–3.47 Å, 2 Sr at 3.34 Å
   Mg (0.839, 0.161, 0.243): 10 Mg at 3.15–3.45 Å, 1 Y at 3.22 Å, 1 Sr at 3.33 Å
   Mg (0.333, 0.667, 0.252): 12 Mg at 3.27–3.34 Å

* * *

# Crystal structure (±3 kJ/mol per atom)

Sr2Ni2YAlO7
Space group Ima2 (No. 46), 52 atoms in the conventional cell
Cell: a = 21.596 Å, b = 5.576 Å, c = 5.447 Å
Sr ×8 at 0.8492 0.4845 0.0171; neighbours 9 O at 2.46–3.25 Å
Y ×4 at 0.0000 0.0000 0.5177; neighbours 8 O at 2.35–2.51 Å
Al ×4 at 0.7500 0.9244 0.9887; neighbours 4 O at 1.74–1.78 Å
Ni ×8 at 0.9163 0.4995 0.5202; neighbours 5 O at 1.97–2.07 Å
O ×4 at 0.7500 0.6619 0.1741; neighbours 2 Al at 1.78 Å, 2 Sr at 2.51 Å
O ×8 at 0.9366 0.2569 0.2640; neighbours 2 Ni at 1.99 Å, 2 Y at 2.35–2.42 Å, 2 Sr at 2.64–2.70 Å
O ×8 at 0.9304 0.7444 0.7768; neighbours 2 Ni at 1.97 Å, 2 Y at 2.42–2.51 Å, 2 Sr at 2.62–2.71 Å
O ×8 at 0.8217 0.0578 0.0415; neighbours 1 Al at 1.74 Å, 1 Ni at 2.07 Å, 4 Sr at 2.46–3.25 Å
Volume 164.0 Å³ per formula unit, formation energy -3464 kJ/mol

* * *

# Polymorphs of SrCoYO4 (±1.1 kcal/mol)

1) Aem2, 82.2 Å³ per formula unit, energy above the lowest 0.0 kcal/mol; a = 5.288 Å, b = 5.242 Å, c = 11.861 Å
   Sr: 9 O at 2.36–2.75 Å
   Y: 9 O at 2.26–2.90 Å
   Co: 6 O at 1.87–2.01 Å
   O: 1 to 2 Co at 1.87–2.01 Å, 1 to 4 Sr at 2.36–2.75 Å, 1 to 4 Y at 2.26–2.90 Å
2) C2, 82.2 Å³ per formula unit, energy above the lowest 0.0 kcal/mol; a = 5.246 Å, b = 11.860 Å, c = 5.286 Å, β = 90.1 °
   Sr: 9 O at 2.36–2.75 Å
   Y: 9 O at 2.26–2.90 Å
   Co: 6 O at 1.87–2.01 Å
   O: 1 to 2 Co at 1.87–2.01 Å, 1 to 4 Sr at 2.36–2.75 Å, 1 to 4 Y at 2.26–2.90 Å
3) I4mm, 81.9 Å³ per formula unit, energy above the lowest 0.2 kcal/mol; a = 3.712 Å, c = 11.886 Å
   Sr: 9 O at 2.36–2.65 Å
   Y: 9 O at 2.26–2.64 Å
   Co: 6 O at 1.87–2.00 Å
   O: 1 to 2 Co at 1.87–2.00 Å, 1 to 4 Sr at 2.36–2.65 Å, 1 to 4 Y at 2.26–2.64 Å
4) P1, 81.9 Å³ per formula unit, energy above the lowest 0.2 kcal/mol; a = 6.497 Å, b = 7.426 Å, c = 8.304 Å, α = 116.6 °, β = 97.4 °, γ = 106.6 °
   Sr: 9 O at 2.36–2.68 Å
   Y: 9 O at 2.25–2.73 Å
   Co: 6 O at 1.87–2.01 Å
   O: 1 to 2 Co at 1.87–2.01 Å, 1 to 4 Sr at 2.36–2.68 Å, 1 to 4 Y at 2.25–2.73 Å